Crystal structures (computed, ±0.03 eV per atom)

Na2PdO6
Space group P-31m (No. 162), 9 atoms in the conventional cell
Cell: a = 5.909 Å, c = 3.597 Å
Na ×2; neighbours 6 O at 2.41 Å
Pd ×1; neighbours 6 O at 1.96 Å
O ×6; neighbours 1 Pd at 1.96 Å, 2 Na at 2.41 Å
Volume 108.8 Å³ per formula unit, formation energy -1.07 eV per formula unit
Same arrangement of atoms: Na2PtO6

Na2PdS8O26
Space group P2_1/c (No. 14), 74 atoms in the conventional cell
Cell: a = 6.960 Å, b = 15.877 Å, c = 9.161 Å, β = 100.21 °
Na ×4; neighbours 7 O at 2.35–2.58 Å
Pd ×2; neighbours 4 O at 1.99 Å
S ×4; neighbours 4 O at 1.42–1.69 Å
S ×4; neighbours 4 O at 1.41–1.64 Å
S ×4; neighbours 4 O at 1.41–1.60 Å
S ×4; neighbours 4 O at 1.42–1.70 Å
O ×4; neighbours 1 S at 1.42 Å, 1 Na at 2.38 Å
O ×4; neighbours 1 S at 1.47 Å, 1 Pd at 2.00 Å
O ×4; neighbours 1 S at 1.42 Å, 1 Na at 2.37 Å
O ×4; neighbours 2 S at 1.55–1.69 Å
O ×4; neighbours 1 S at 1.41 Å, 1 Na at 2.58 Å
O ×4; neighbours 1 S at 1.41 Å
O ×4; neighbours 2 S at 1.60–1.64 Å
O ×4; neighbours 1 S at 1.41 Å, 1 Na at 2.45 Å
O ×4; neighbours 1 S at 1.41 Å, 1 Na at 2.55 Å
O ×4; neighbours 2 S at 1.56–1.70 Å
O ×4; neighbours 1 S at 1.42 Å, 1 Na at 2.35 Å
O ×4; neighbours 1 S at 1.42 Å, 1 Na at 2.53 Å
O ×4; neighbours 1 S at 1.47 Å, 1 Pd at 1.99 Å
Volume 498.1 Å³ per formula unit, formation energy -52.06 eV per formula unit

NaPd6TbO8
Space group Pm-3 (No. 200), 16 atoms in the conventional cell
Cell: a = 5.717 Å
Na ×1; neighbours 8 O at 2.55 Å
Tb ×1; neighbours 8 O at 2.40 Å
Pd ×6; neighbours 4 O at 2.02 Å
O ×8; neighbours 3 Pd at 2.02 Å, 1 Tb at 2.40 Å, 1 Na at 2.55 Å
Volume 186.9 Å³ per formula unit, formation energy -20.33 eV per formula unit
Same arrangement of atoms: NaPd6TmO8, NaPd6YbO8

NaPd6TmO8
Space group Pm-3 (No. 200), 16 atoms in the conventional cell
Cell: a = 5.705 Å
Na ×1; neighbours 8 O at 2.57 Å
Tm ×1; neighbours 8 O at 2.37 Å
Pd ×6; neighbours 4 O at 2.02 Å
O ×8; neighbours 3 Pd at 2.02 Å, 1 Tm at 2.37 Å, 1 Na at 2.57 Å
Volume 185.7 Å³ per formula unit, formation energy -20.39 eV per formula unit
Same arrangement of atoms: NaPd6TbO8, NaPd6YbO8

---

Crystal structures (±0.7 kcal/mol per atom)

NaPd6YbO8
Space group Pm-3 (No. 200), 16 atoms in the conventional cell
Cell: a = 5.702 Å
Na ×1 at 0.5000 0.5000 0.5000; neighbours 8 O at 2.58 Å
Yb ×1 at 0.0000 0.0000 0.0000; neighbours 8 O at 2.36 Å
Pd ×6 at 0.2505 0.0000 0.5000; neighbours 4 O at 2.02 Å
O ×8 at 0.2391 0.2391 0.2391; neighbours 3 Pd at 2.02 Å, 1 Yb at 2.36 Å, 1 Na at 2.58 Å
Volume 185.4 Å³ per formula unit, formation energy -452 kcal/mol
Same arrangement of atoms: NaPd6TbO8, NaPd6TmO8

Na2PrO3
Space group P4/mmm (No. 123), 6 atoms in the conventional cell
Cell: a = 4.489 Å, c = 4.630 Å
Na ×2 at 0.5000 0.0000 0.5000; neighbours 4 O at 2.24–2.32 Å
Pr ×1 at 0.0000 0.0000 0.0000; neighbours 6 O at 2.24–2.32 Å
O ×1 at 0.0000 0.0000 0.5000; neighbours 4 Na at 2.24 Å, 2 Pr at 2.32 Å
O ×2 at 0.0000 0.5000 0.0000; neighbours 2 Pr at 2.24 Å, 2 Na at 2.32 Å
Volume 93.3 Å³ per formula unit, formation energy -319 kcal/mol
Same arrangement of atoms: Na2CeO3

Na2PrO3
Space group Immm (No. 71), 12 atoms in the conventional cell
Cell: a = 3.442 Å, b = 4.540 Å, c = 10.264 Å
Na ×4 at 0.5000 0.0000 0.6734; neighbours 6 O at 2.30–2.57 Å
Pr ×2 at 0.5000 0.0000 0.0000; neighbours 6 O at 2.24–2.27 Å
O ×2 at 0.0000 0.0000 0.5000; neighbours 2 Pr at 2.27 Å, 4 Na at 2.48 Å
O ×4 at 0.5000 0.5000 0.6401; neighbours 2 Pr at 2.24 Å, 4 Na at 2.30–2.57 Å
Volume 80.2 Å³ per formula unit, formation energy -346 kcal/mol

Na5PrO6
Space group C2/m (No. 12), 24 atoms in the conventional cell
Cell: a = 5.795 Å, b = 9.978 Å, c = 5.739 Å, β = 110.28 °
Na ×4 at 0.0000 0.8324 0.0000; neighbours 6 O at 2.38–2.41 Å
Na ×2 at 0.0000 0.0000 0.5000; neighbours 6 O at 2.33–2.70 Å
Na ×4 at 0.0000 0.6737 0.5000; neighbours 6 O at 2.36–2.55 Å
Pr ×2 at 0.0000 0.5000 0.0000; neighbours 6 O at 2.03–2.08 Å
O ×4 at 0.7141 0.0000 0.7854; neighbours 1 Pr at 2.03 Å, 5 Na at 2.38–2.70 Å
O ×8 at 0.7219 0.1465 0.2281; neighbours 1 Pr at 2.08 Å, 5 Na at 2.33–2.55 Å
Volume 155.6 Å³ per formula unit, formation energy -479 kcal/mol